Crystal structure (computed, from a machine-learned potential, ±5 kJ/mol per atom)

B3Si
Space group Imma (No. 74), 64 atoms in the conventional cell
Cell: a = 8.338 Å, b = 12.521 Å, c = 6.187 Å
Si ×8 at 0.2303 0.7500 0.9358; neighbours 2 B at 2.02 Å, 3 Si at 2.32–2.58 Å
Si ×8 at 0.0000 0.8455 0.4974; neighbours 2 B at 1.97–2.00 Å, 3 Si at 2.39–2.58 Å
B ×8 at 0.0000 0.4256 0.7760; neighbours 5 B at 1.75–1.80 Å, 1 Si at 1.97 Å
B ×16 at 0.1112 0.6127 0.9977; neighbours 5 B at 1.75–1.85 Å, 1 Si at 2.02 Å
B ×16 at 0.1754 0.4985 0.8449; neighbours 6 B at 1.71–1.92 Å
B ×8 at 0.0000 0.0694 0.2287; neighbours 5 B at 1.76–1.80 Å, 1 Si at 2.00 Å
Volume 40.4 Å³ per formula unit, formation energy -13 kJ/mol

---

Crystal structures (±1.2 kcal/mol per atom)

BSi3
Space group Imm2 (No. 44), 16 atoms in the conventional cell
Cell: a = 3.339 Å, b = 12.077 Å, c = 6.281 Å
Si ×4 at 0.5000 0.8239 0.9749; neighbours 1 B at 1.98 Å, 3 Si at 2.37–2.40 Å
Si ×4 at 0.5000 0.5960 0.2481; neighbours 1 B at 1.99 Å, 3 Si at 2.32–2.40 Å
Si ×4 at 0.5000 0.9017 0.3210; neighbours 2 B at 2.02 Å, 2 Si at 2.37 Å
B ×4 at 0.0000 0.8395 0.4566; neighbours 4 Si at 1.98–2.02 Å
Volume 63.3 Å³ per formula unit, formation energy 19 kcal/mol

---

BSi
Space group P6_3mc (No. 186), 4 atoms in the conventional cell
Cell: a = 3.153 Å, c = 5.842 Å
Si ×2 at 0.3333 0.6667 0.3561; neighbours 4 B at 1.97–2.05 Å
B ×2 at 0.3333 0.6667 0.0188; neighbours 4 Si at 1.97–2.05 Å
Volume 25.2 Å³ per formula unit, formation energy 19 kcal/mol

---

Sm5B8Si2
Space group P4/mbm (No. 127), 30 atoms in the conventional cell
Cell: a = 7.280 Å, c = 8.295 Å
Sm ×8 at 0.1819 0.6819 0.2263; neighbours 9 B at 2.69–3.01 Å, 3 Si at 3.10–3.17 Å, 9 Sm at 3.50–4.54 Å
Sm ×2 at 0.5000 0.5000 0.5000; neighbours 2 B at 2.85 Å, 4 Si at 2.93 Å, 8 Sm at 3.50 Å
Si ×4 at 0.6136 0.1136 0.5000; neighbours 1 Si at 2.34 Å, 8 Sm at 2.93–3.17 Å
B ×8 at 0.6721 0.5384 0.0000; neighbours 5 B at 1.77–1.83 Å, 4 Sm at 2.69–2.77 Å
B ×4 at 0.5899 0.0899 0.0000; neighbours 3 B at 1.77–1.85 Å, 6 Sm at 2.81–3.01 Å
B ×4 at 0.5000 0.5000 0.1569; neighbours 4 B at 1.83 Å, 5 Sm at 2.73–2.85 Å
Volume 219.8 Å³ per formula unit, formation energy −236 kcal/mol